## SmPt2Si2 polymorphs (calculated, from a machine-learned potential, ±3 kJ/mol)

1) P4/nmm, 85.7 Å³ per formula unit, energy above the lowest 0.0 kJ/mol
   Sm: 9 Si at 3.18–3.81 Å, 9 Pt at 3.19–3.60 Å, 4 Sm at 4.18 Å
   Si: 5 Pt at 2.39–2.47 Å, 5 Sm at 3.19–3.81 Å
   Si: 4 Pt at 2.41 Å, 4 Sm at 3.18 Å
   Pt: 5 Si at 2.39–2.41 Å, 5 Sm at 3.19–3.60 Å
   Pt: 4 Si at 2.47 Å, 4 Pt at 2.96 Å, 4 Sm at 3.26 Å
2) Fmmm, 85.3 Å³ per formula unit, energy above the lowest 34.0 kJ/mol
   Sm: 10 Si at 3.09–3.79 Å, 8 Pt at 3.24 Å, 4 Sm at 4.15 Å
   Si: 1 Si at 2.35 Å, 4 Pt at 2.45 Å, 5 Sm at 3.09–3.79 Å
   Pt: 4 Si at 2.45 Å, 4 Pt at 2.85–3.01 Å, 4 Sm at 3.24 Å